## Crystal structures (calculated, machine-learned potential, ±0.03 eV per atom)

Zr4N2O5
Space group P1 (No. 1), 44 atoms in the conventional cell
Cell: a = 8.763 Å, b = 8.764 Å, c = 8.770 Å, α = 109.39 °, β = 109.38 °, γ = 109.57 °
Zr ×1 at 0.2185 0.0008 0.7309; neighbours 4 O at 2.14–2.23 Å, 3 N at 2.17–2.23 Å
Zr ×1 at 0.7151 0.2132 0.9617; neighbours 5 O at 2.15–2.24 Å, 2 N at 2.19 Å
Zr ×1 at 0.9633 0.4643 0.5004; neighbours 4 O at 2.10–2.24 Å, 2 N at 2.10 Å
Zr ×1 at 0.4753 0.2105 0.2074; neighbours 5 O at 2.12–2.27 Å, 2 N at 2.14–2.22 Å
Zr ×1 at 0.2028 0.2440 0.4995; neighbours 2 N at 2.11–2.19 Å, 5 O at 2.13–2.26 Å
Zr ×1 at 0.0026 0.0037 0.0005; neighbours 6 O at 2.18–2.35 Å, 2 N at 2.22 Å
Zr ×1 at 0.0134 0.2736 0.7955; neighbours 6 O at 2.09–2.28 Å, 1 N at 2.13 Å
Zr ×1 at 0.7718 0.5117 0.7940; neighbours 6 O at 2.10–2.27 Å, 1 N at 2.14 Å
Zr ×1 at 0.5019 0.7215 0.7259; neighbours 2 N at 2.12–2.22 Å, 5 O at 2.13–2.24 Å
Zr ×1 at 0.7434 0.7011 0.4992; neighbours 2 N at 2.12–2.18 Å, 5 O at 2.13–2.27 Å
Zr ×1 at 0.5063 0.4935 0.0008; neighbours 7 O at 2.14–2.34 Å, 1 N at 2.19 Å
Zr ×1 at 0.2701 0.4875 0.2658; neighbours 4 O at 2.14–2.22 Å, 3 N at 2.18–2.27 Å
Zr ×1 at 0.9882 0.7710 0.2687; neighbours 4 O at 2.13–2.24 Å, 3 N at 2.19–2.23 Å
Zr ×1 at 0.2528 0.7587 0.0445; neighbours 2 N at 2.13–2.19 Å, 5 O at 2.13–2.24 Å
Zr ×1 at 0.7168 0.9816 0.2135; neighbours 6 O at 2.11–2.23 Å, 1 N at 2.20 Å
Zr ×1 at 0.4549 0.9558 0.4946; neighbours 3 N at 2.08–2.16 Å, 3 O at 2.15–2.21 Å
N ×1 at 0.2503 0.0231 0.5005; neighbours 4 Zr at 2.08–2.19 Å
N ×1 at 0.2134 0.4984 0.5024; neighbours 4 Zr at 2.10–2.27 Å
N ×1 at 0.7647 0.4956 0.0300; neighbours 4 Zr at 2.14–2.19 Å
N ×1 at 0.9972 0.2625 0.0284; neighbours 4 Zr at 2.13–2.22 Å
N ×1 at 0.2296 0.9662 0.9669; neighbours 4 Zr at 2.14–2.22 Å
N ×1 at 0.9953 0.7123 0.4988; neighbours 4 Zr at 2.10–2.23 Å
N ×1 at 0.5015 0.9986 0.2819; neighbours 4 Zr at 2.13–2.22 Å
N ×1 at 0.5216 0.7481 0.5004; neighbours 4 Zr at 2.10–2.19 Å
O ×1 at 0.2740 0.2400 0.2784; neighbours 4 Zr at 2.12–2.32 Å
O ×1 at 0.9763 0.0069 0.2404; neighbours 4 Zr at 2.13–2.19 Å
O ×1 at 0.7168 0.2168 0.7160; neighbours 4 Zr at 2.17–2.28 Å
O ×1 at 0.9382 0.2010 0.4991; neighbours 4 Zr at 2.19–2.25 Å
O ×1 at 0.7026 0.4398 0.5023; neighbours 4 Zr at 2.21–2.27 Å
O ×1 at 0.4988 0.4661 0.7278; neighbours 4 Zr at 2.12–2.30 Å
O ×1 at 0.4774 0.2311 0.9707; neighbours 4 Zr at 2.14–2.17 Å
O ×1 at 0.7501 0.2506 0.2286; neighbours 4 Zr at 2.10–2.25 Å
O ×1 at 0.5062 0.4735 0.2391; neighbours 4 Zr at 2.13–2.20 Å
O ×1 at 0.2372 0.2672 0.7624; neighbours 4 Zr at 2.09–2.20 Å
O ×1 at 0.7678 0.7378 0.7619; neighbours 4 Zr at 2.10–2.19 Å
O ×1 at 0.0174 0.5167 0.7716; neighbours 4 Zr at 2.12–2.21 Å
O ×1 at 0.0062 0.7607 0.0296; neighbours 4 Zr at 2.11–2.24 Å
O ×1 at 0.2660 0.5118 0.0303; neighbours 4 Zr at 2.13–2.26 Å
O ×1 at 0.4637 0.7318 0.9655; neighbours 4 Zr at 2.20–2.34 Å
O ×1 at 0.2046 0.7053 0.2616; neighbours 4 Zr at 2.15–2.24 Å
O ×1 at 0.7325 0.7694 0.2690; neighbours 4 Zr at 2.11–2.29 Å
O ×1 at 0.4476 0.9468 0.7406; neighbours 4 Zr at 2.15–2.24 Å
O ×1 at 0.9589 0.9965 0.7186; neighbours 4 Zr at 2.12–2.35 Å
O ×1 at 0.7275 0.9736 0.9744; neighbours 4 Zr at 2.11–2.26 Å
Volume 129.7 Å³ per formula unit, formation energy -34.25 eV per formula unit

Zr3N2O3
Space group Cm (No. 8), 32 atoms in the conventional cell
Cell: a = 10.639 Å, b = 4.005 Å, c = 10.645 Å, β = 90.63 °
Zr ×2 at 0.1844 0.0000 0.2481; neighbours 4 O at 2.05–2.24 Å, 2 N at 2.07–2.19 Å
Zr ×2 at 0.1448 0.0000 0.9394; neighbours 3 O at 2.08–2.30 Å, 3 N at 2.11–2.20 Å
Zr ×2 at 0.1387 0.0000 0.5559; neighbours 3 O at 2.04–2.37 Å, 3 N at 2.06–2.14 Å
Zr ×2 at 0.3097 0.5000 0.7490; neighbours 4 O at 2.11 Å, 2 N at 2.15 Å
Zr ×2 at 0.3577 0.5000 0.0563; neighbours 3 O at 2.08–2.39 Å, 3 N at 2.11–2.19 Å
Zr ×2 at 0.3646 0.5000 0.4393; neighbours 2 N at 2.04–2.22 Å, 4 O at 2.10–2.26 Å
N ×2 at 0.2992 0.0000 0.0782; neighbours 4 Zr at 2.11–2.20 Å
N ×2 at 0.0474 0.0000 0.3843; neighbours 3 Zr at 2.04–2.07 Å
N ×2 at 0.2064 0.5000 0.5743; neighbours 4 Zr at 2.14–2.22 Å
N ×2 at 0.2027 0.5000 0.9193; neighbours 4 Zr at 2.11–2.19 Å
O ×2 at 0.3090 0.0000 0.4194; neighbours 4 Zr at 2.10–2.34 Å
O ×2 at 0.2476 0.0000 0.7508; neighbours 4 Zr at 2.11–2.37 Å
O ×2 at 0.0462 0.0000 0.1119; neighbours 3 Zr at 2.05–2.12 Å
O ×2 at 0.2562 0.5000 0.2556; neighbours 4 Zr at 2.14–2.39 Å
O ×2 at 0.4564 0.5000 0.8843; neighbours 3 Zr at 2.08–2.12 Å
O ×2 at 0.4587 0.5000 0.6189; neighbours 3 Zr at 2.04–2.15 Å
Volume 113.4 Å³ per formula unit, formation energy -22.53 eV per formula unit

Zr2N2O
Space group P1 (No. 1), 40 atoms in the conventional cell
Cell: a = 8.725 Å, b = 8.751 Å, c = 8.756 Å, α = 109.46 °, β = 109.44 °, γ = 109.34 °
Zr ×1 at 0.5125 0.4991 0.5007; neighbours 3 N at 2.09–2.13 Å, 3 O at 2.20–2.23 Å
Zr ×1 at 0.2182 0.7564 0.4621; neighbours 2 N at 2.06–2.14 Å, 4 O at 2.10–2.19 Å
Zr ×1 at 0.9643 0.2132 0.2558; neighbours 3 N at 2.11–2.17 Å, 3 O at 2.14–2.21 Å
Zr ×1 at 0.4705 0.7200 0.2476; neighbours 4 N at 2.10–2.17 Å, 2 O at 2.28–2.34 Å
Zr ×1 at 0.2849 0.2421 0.0298; neighbours 4 N at 2.10–2.28 Å, 2 O at 2.18–2.21 Å
Zr ×1 at 0.0019 0.0077 0.4997; neighbours 5 N at 2.12–2.19 Å, 1 O at 2.30 Å
Zr ×1 at 0.7567 0.9702 0.7120; neighbours 4 N at 2.10–2.25 Å, 2 O at 2.20–2.24 Å
Zr ×1 at 0.9910 0.5034 0.9930; neighbours 4 N at 2.11–2.20 Å, 2 O at 2.25 Å
Zr ×1 at 0.2452 0.5357 0.7860; neighbours 3 N at 2.13–2.19 Å, 3 O at 2.14–2.18 Å
Zr ×1 at 0.5014 0.0065 0.0120; neighbours 4 N at 2.10–2.20 Å, 2 O at 2.21–2.28 Å
Zr ×1 at 0.7373 0.4579 0.2080; neighbours 4 N at 2.10–2.17 Å, 2 O at 2.21–2.30 Å
Zr ×1 at 0.2508 0.0291 0.2872; neighbours 5 N at 2.13–2.22 Å, 1 O at 2.35 Å
Zr ×1 at 0.7184 0.7506 0.9686; neighbours 4 N at 2.11–2.17 Å, 2 O at 2.25–2.27 Å
Zr ×1 at 0.0318 0.7890 0.7553; neighbours 4 N at 2.11–2.21 Å, 2 O at 2.20–2.30 Å
Zr ×1 at 0.5372 0.2814 0.7495; neighbours 5 N at 2.12–2.24 Å, 1 O at 2.23 Å
Zr ×1 at 0.7842 0.2503 0.5364; neighbours 6 N at 2.15–2.28 Å
N ×1 at 0.7696 0.7272 0.7375; neighbours 4 Zr at 2.11–2.25 Å
N ×1 at 0.5453 0.5139 0.2750; neighbours 4 Zr at 2.10–2.28 Å
N ×1 at 0.5072 0.7666 0.0379; neighbours 4 Zr at 2.11–2.20 Å
N ×1 at 0.7288 0.2366 0.2690; neighbours 4 Zr at 2.10–2.18 Å
N ×1 at 0.2407 0.7684 0.2294; neighbours 4 Zr at 2.13–2.20 Å
N ×1 at 0.0339 0.0473 0.7713; neighbours 4 Zr at 2.10–2.21 Å
N ×1 at 0.0523 0.2744 0.5347; neighbours 4 Zr at 2.11–2.28 Å
N ×1 at 0.7630 0.2287 0.7789; neighbours 4 Zr at 2.12–2.25 Å
N ×1 at 0.7714 0.5455 0.0120; neighbours 4 Zr at 2.11–2.24 Å
N ×1 at 0.9666 0.9595 0.2257; neighbours 4 Zr at 2.12–2.19 Å
N ×1 at 0.7253 0.9644 0.4559; neighbours 4 Zr at 2.10–2.19 Å
N ×1 at 0.9944 0.5363 0.7651; neighbours 4 Zr at 2.12–2.19 Å
N ×1 at 0.2593 0.9876 0.0327; neighbours 4 Zr at 2.13–2.17 Å
N ×1 at 0.4854 0.2242 0.9543; neighbours 4 Zr at 2.10–2.17 Å
N ×1 at 0.2715 0.0271 0.5467; neighbours 4 Zr at 2.06–2.22 Å
N ×1 at 0.5314 0.2637 0.4880; neighbours 4 Zr at 2.09–2.22 Å
O ×1 at 0.2731 0.7589 0.7238; neighbours 4 Zr at 2.16–2.30 Å
O ×1 at 0.2270 0.2805 0.2629; neighbours 4 Zr at 2.14–2.35 Å
O ×1 at 0.4615 0.7357 0.5162; neighbours 4 Zr at 2.10–2.34 Å
O ×1 at 0.0135 0.4663 0.2399; neighbours 4 Zr at 2.17–2.30 Å
O ×1 at 0.2247 0.4513 0.9848; neighbours 4 Zr at 2.14–2.28 Å
O ×1 at 0.9598 0.7230 0.4670; neighbours 4 Zr at 2.19–2.30 Å
O ×1 at 0.7359 0.0115 0.9648; neighbours 4 Zr at 2.20–2.25 Å
O ×1 at 0.4520 0.4887 0.7226; neighbours 4 Zr at 2.18–2.27 Å
Volume 64.5 Å³ per formula unit, formation energy -11.56 eV per formula unit

Zr2N2O
Space group P1 (No. 1), 40 atoms in the conventional cell
Cell: a = 7.361 Å, b = 8.531 Å, c = 8.720 Å, α = 106.81 °, β = 104.95 °, γ = 93.73 °
Zr ×1 at 0.2073 0.7902 0.3277; neighbours 5 N at 2.06–2.29 Å, 1 O at 2.17 Å
Zr ×1 at 0.9922 0.9301 0.9941; neighbours 4 N at 2.07–2.44 Å, 2 O at 2.15–2.26 Å
Zr ×1 at 0.5176 0.0542 0.3678; neighbours 3 O at 2.00–2.96 Å, 4 N at 2.03–2.47 Å
Zr ×1 at 0.4947 0.4811 0.3063; neighbours 3 O at 1.95–2.23 Å, 3 N at 2.24–2.34 Å
Zr ×1 at 0.8850 0.4387 0.6916; neighbours 4 N at 2.08–2.31 Å, 2 O at 2.09–2.29 Å
Zr ×1 at 0.7808 0.5812 0.0414; neighbours 2 O at 2.05–2.24 Å, 4 N at 2.15–2.32 Å
Zr ×1 at 0.6699 0.2024 0.0543; neighbours 2 O at 2.00–2.27 Å, 5 N at 2.15–2.56 Å
Zr ×1 at 0.1381 0.2947 0.9853; neighbours 5 N at 2.07–2.37 Å, 1 O at 2.23 Å
Zr ×1 at 0.5523 0.7260 0.6947; neighbours 2 N at 2.08–2.11 Å, 4 O at 2.12–2.32 Å
Zr ×1 at 0.8034 0.7604 0.4083; neighbours 6 N at 2.01–2.78 Å, 1 O at 2.22 Å
Zr ×1 at 0.3492 0.3191 0.6516; neighbours 5 N at 2.21–2.38 Å, 2 O at 2.24–2.35 Å
Zr ×1 at 0.3366 0.6611 0.9836; neighbours 3 N at 2.05–2.67 Å, 4 O at 2.12–2.84 Å
Zr ×1 at 0.9611 0.0944 0.3576; neighbours 5 N at 2.08–2.28 Å, 1 O at 2.17 Å
Zr ×1 at 0.0598 0.4545 0.3534; neighbours 5 N at 2.04–2.35 Å, 1 O at 2.21 Å
Zr ×1 at 0.2469 0.9670 0.6992; neighbours 1 O at 2.06 Å, 5 N at 2.07–2.73 Å
Zr ×1 at 0.7334 0.0867 0.7180; neighbours 7 N at 2.09–2.46 Å
N ×1 at 0.9262 0.8211 0.2075; neighbours 5 Zr at 2.14–2.44 Å
N ×1 at 0.0832 0.7206 0.4891; neighbours 4 Zr at 2.06–2.35 Å
N ×1 at 0.8471 0.3338 0.8944; neighbours 5 Zr at 2.17–2.56 Å
N ×1 at 0.5625 0.6676 0.1858; neighbours 4 Zr at 2.07–2.32 Å
N ×1 at 0.4983 0.8611 0.5245; neighbours 6 Zr at 2.11–2.78 Å
N ×1 at 0.6091 0.2653 0.5655; neighbours 4 Zr at 2.03–2.38 Å
N ×1 at 0.8059 0.0066 0.4945; neighbours 4 Zr at 2.01–2.25 Å
N ×1 at 0.7715 0.4507 0.2218; neighbours 5 Zr at 2.13–2.63 Å
N ×1 at 0.0514 0.0449 0.8264; neighbours 4 Zr at 2.07–2.38 Å
N ×1 at 0.2068 0.5377 0.1903; neighbours 5 Zr at 2.14–2.67 Å
N ×1 at 0.0068 0.1862 0.1613; neighbours 5 Zr at 2.17–2.44 Å
N ×1 at 0.4607 0.1717 0.8175; neighbours 4 Zr at 2.09–2.46 Å
N ×1 at 0.7139 0.9407 0.8745; neighbours 4 Zr at 2.07–2.42 Å
N ×1 at 0.0290 0.3360 0.5193; neighbours 4 Zr at 2.04–2.38 Å
N ×1 at 0.2406 0.0641 0.4781; neighbours 5 Zr at 2.12–2.47 Å
N ×1 at 0.1932 0.4301 0.8351; neighbours 4 Zr at 2.05–2.31 Å
O ×1 at 0.7259 0.5967 0.5455; neighbours 4 Zr at 2.18–2.29 Å
O ×1 at 0.3365 0.7931 0.8115; neighbours 3 Zr at 2.06–2.12 Å
O ×1 at 0.6675 0.0721 0.2108; neighbours 3 Zr at 2.00–2.17 Å
O ×1 at 0.9383 0.6654 0.8836; neighbours 4 Zr at 2.09–2.84 Å
O ×1 at 0.2755 0.8859 0.1406; neighbours 4 Zr at 2.16–2.32 Å
O ×1 at 0.3623 0.4878 0.4990; neighbours 4 Zr at 2.14–2.32 Å
O ×1 at 0.4123 0.2591 0.1453; neighbours 4 Zr at 1.95–2.96 Å
O ×1 at 0.5472 0.5600 0.8434; neighbours 4 Zr at 2.05–2.35 Å
Volume 62.6 Å³ per formula unit, formation energy -10.78 eV per formula unit

Zr2N2O
Space group C2/m (No. 12), 40 atoms in the conventional cell
Cell: a = 10.611 Å, b = 3.239 Å, c = 16.838 Å, β = 107.64 °
Zr ×4 at 0.6555 0.0000 0.9198; neighbours 5 O at 2.09–2.13 Å, 1 N at 2.16 Å
Zr ×4 at 0.6552 0.0000 0.6709; neighbours 6 N at 2.16–2.26 Å
Zr ×4 at 0.6571 0.0000 0.4230; neighbours 6 N at 2.12–2.34 Å
Zr ×4 at 0.4672 0.5000 0.7629; neighbours 1 O at 2.07 Å, 5 N at 2.12–2.32 Å
N ×4 at 0.6024 0.0000 0.7851; neighbours 4 Zr at 2.12–2.16 Å
N ×4 at 0.7051 0.0000 0.5545; neighbours 4 Zr at 2.12–2.18 Å
N ×4 at 0.1920 0.5000 0.2925; neighbours 5 Zr at 2.24–2.34 Å
N ×4 at 0.4996 0.5000 0.3661; neighbours 5 Zr at 2.26–2.32 Å
O ×4 at 0.2134 0.5000 0.0525; neighbours 3 Zr at 2.09–2.13 Å
O ×4 at 0.5202 0.5000 0.8920; neighbours 3 Zr at 2.07–2.12 Å
Volume 68.9 Å³ per formula unit, formation energy -11.01 eV per formula unit

Zr2N2O
Space group C2/c (No. 15), 60 atoms in the conventional cell
Cell: a = 9.534 Å, b = 5.489 Å, c = 14.537 Å, β = 90.12 °
Zr ×8 at 0.0011 0.9947 0.1415; neighbours 2 O at 2.08–2.31 Å, 4 N at 2.10–2.27 Å
Zr ×8 at 0.3240 0.9950 0.3087; neighbours 4 N at 2.05–2.26 Å, 2 O at 2.16–2.37 Å
Zr ×8 at 0.3247 0.0009 0.0253; neighbours 4 N at 2.08–2.25 Å, 2 O at 2.14–2.36 Å
N ×8 at 0.3524 0.3507 0.2508; neighbours 4 Zr at 2.05–2.27 Å
N ×8 at 0.3389 0.7031 0.4183; neighbours 4 Zr at 2.08–2.26 Å
N ×8 at 0.3129 0.6501 0.0847; neighbours 4 Zr at 2.11–2.23 Å
O ×8 at 0.4872 0.1492 0.4173; neighbours 4 Zr at 2.08–2.37 Å
O ×4 at 0.0000 0.3020 0.2500; neighbours 4 Zr at 2.16–2.31 Å
Volume 63.4 Å³ per formula unit, formation energy -11.16 eV per formula unit

Zr5N5O2
Space group C2/m (No. 12), 24 atoms in the conventional cell
Cell: a = 10.463 Å, b = 3.085 Å, c = 9.118 Å, β = 105.78 °
Zr ×4 at 0.8874 0.5000 0.5776; neighbours 1 O at 2.16 Å, 5 N at 2.17–2.22 Å
Zr ×4 at 0.7983 0.0000 0.1917; neighbours 2 O at 2.22 Å, 6 N at 2.27–3.02 Å
Zr ×2 at 0.0000 0.5000 0.0000; neighbours 2 O at 2.12 Å, 4 N at 2.21 Å
N ×2 at 0.0000 0.0000 0.5000; neighbours 6 Zr at 2.17–3.02 Å
N ×4 at 0.8434 0.0000 0.9467; neighbours 5 Zr at 2.21–2.41 Å
N ×4 at 0.7637 0.0000 0.6476; neighbours 5 Zr at 2.22–2.34 Å
O ×4 at 0.9543 0.5000 0.2126; neighbours 4 Zr at 2.12–2.22 Å
Volume 141.6 Å³ per formula unit, formation energy -26.49 eV per formula unit

ZrN6O17
Space group I4_1/a (No. 88), 384 atoms in the conventional cell, origin choice 2
Cell: a = 13.598 Å, c = 26.093 Å
Zr ×16 at 0.6245 0.9480 0.8348; neighbours 10 O at 2.22–2.37 Å
N ×16 at 0.1666 0.3508 0.6603; neighbours 3 O at 1.20–1.28 Å
N ×16 at 0.6420 0.4081 0.9777; neighbours 3 O at 1.20–1.29 Å
N ×16 at 0.1465 0.3148 0.8979; neighbours 3 O at 1.20–1.29 Å
N ×16 at 0.0954 0.9738 0.8711; neighbours 3 O at 1.19–1.29 Å
N ×16 at 0.8587 0.6882 0.7400; neighbours 3 O at 1.19–1.29 Å
N ×16 at 0.0656 0.4197 0.7887; neighbours 2 O at 1.11 Å
O ×16 at 0.6540 0.6963 0.6040; neighbours 1 N at 1.19 Å
O ×16 at 0.5009 0.6020 0.5227; neighbours 1 N at 1.19 Å
O ×16 at 0.7210 0.0740 0.8047; neighbours 1 N at 1.29 Å, 1 Zr at 2.30 Å
O ×16 at 0.7185 0.5941 0.6591; neighbours 1 N at 1.29 Å, 1 Zr at 2.22 Å
O ×16 at 0.9181 0.0001 0.7865; neighbours 1 N at 1.11 Å
O ×16 at 0.6109 0.3382 0.8048; neighbours 1 N at 1.20 Å
O ×16 at 0.3114 0.6647 0.8957; neighbours 1 N at 1.28 Å, 1 Zr at 2.37 Å
O ×16 at 0.5417 0.0758 0.8724; neighbours 1 N at 1.28 Å, 1 Zr at 2.29 Å
O ×16 at 0.2755 0.0755 0.8427; neighbours 1 N at 1.28 Å, 1 Zr at 2.27 Å
O ×16 at 0.5502 0.3393 0.7090; neighbours 1 N at 1.11 Å
O ×16 at 0.8476 0.4140 0.9962; neighbours 1 N at 1.28 Å, 1 Zr at 2.27 Å
O ×16 at 0.0760 0.0635 0.7259; neighbours 1 N at 1.27 Å, 1 Zr at 2.33 Å
O ×16 at 0.4632 0.9325 0.8096; neighbours 1 N at 1.27 Å, 1 Zr at 2.30 Å
O ×16 at 0.8899 0.7064 0.6945; neighbours 1 N at 1.29 Å, 1 Zr at 2.24 Å
O ×16 at 0.1754 0.1742 0.7565; neighbours 1 N at 1.20 Å
O ×16 at 0.0064 0.8819 0.6163; neighbours 1 N at 1.29 Å, 1 Zr at 2.24 Å
O ×16 at 0.1285 0.3987 0.8875; neighbours 1 N at 1.20 Å
Volume 301.6 Å³ per formula unit, formation energy -14.87 eV per formula unit